# Crystal structures of TaRu2Ge (calculated, from a machine-learned potential, ±7 meV/atom)

1) Fm-3m, 57.9 Å³ per formula unit, relative energy 54 meV/atom
   Ta: 8 Ru at 2.66 Å, 6 Ge at 3.07 Å
   Ge: 8 Ru at 2.66 Å, 6 Ta at 3.07 Å
   Ru: 4 Ge at 2.66 Å, 4 Ta at 2.66 Å, 6 Ru at 3.07 Å

2) I4/mmm, 57.9 Å³ per formula unit, relative energy 0 meV/atom
   Ta: 8 Ru at 2.67 Å, 6 Ge at 2.93–3.38 Å, 4 Ta at 4.14 Å
   Ge: 8 Ru at 2.67 Å, 6 Ta at 2.93–3.38 Å
   Ru: 4 Ge at 2.67 Å, 4 Ta at 2.67 Å, 6 Ru at 2.93–3.38 Å

* * *

# Crystal structures of TaRu2Si (±3 kJ/mol)

a) I4/mmm, 56.2 Å³ per formula unit, relative energy 0.0 kJ/mol; a = 4.124 Å, c = 6.614 Å
   Ta (0.000, 0.000, 0.000): 8 Ru at 2.64 Å, 6 Si at 2.92–3.31 Å, 4 Ta at 4.12 Å
   Si (0.000, 0.000, 0.500): 8 Ru at 2.64 Å, 6 Ta at 2.92–3.31 Å
   Ru (0.000, 0.500, 0.750): 4 Ta at 2.64 Å, 4 Si at 2.64 Å, 6 Ru at 2.92–3.31 Å

b) Cm, 57.0 Å³ per formula unit, relative energy 42.2 kJ/mol; a = 9.170 Å, b = 3.043 Å, c = 4.290 Å, β = 107.7 °
   Ta (0.999, 0.500, 0.544): 8 Ru at 2.59–3.66 Å, 4 Si at 2.83–3.04 Å, 2 Ta at 3.04 Å
   Si (0.741, 0.000, 0.192): 7 Ru at 2.51–2.72 Å, 4 Ta at 2.83–3.04 Å
   Ru (0.746, 0.500, 0.700): 4 Ta at 2.61–3.66 Å, 4 Si at 2.61–2.65 Å, 6 Ru at 2.90–3.04 Å
   Ru (0.014, 0.000, 0.064): 3 Si at 2.51–2.72 Å, 4 Ta at 2.59–2.67 Å, 6 Ru at 2.90–3.04 Å

c) P4/mmm, 56.2 Å³ per formula unit, relative energy 24.9 kJ/mol; a = 4.148 Å, c = 3.266 Å
   Ta (0.500, 0.500, 0.500): 8 Ru at 2.64 Å, 4 Si at 2.93 Å, 6 Ta at 3.27–4.15 Å
   Si (0.000, 0.000, 0.500): 8 Ru at 2.64 Å, 4 Ta at 2.93 Å
   Ru (0.000, 0.500, 0.000): 4 Ta at 2.64 Å, 4 Si at 2.64 Å, 6 Ru at 2.93–3.27 Å